Crystal structure (computed, ±0.05 eV/atom)

### Tb4IrIn
Space group F-43m (No. 216), 96 atoms in the conventional cell
Cell: a = 13.589 Å
Tb ×16 at 0.1508 0.8492 0.1508; neighbours 3 Ir at 2.84 Å, 3 In at 3.43 Å, 9 Tb at 3.44–3.81 Å
Tb ×24 at 0.5000 0.0000 0.1921; neighbours 2 Ir at 2.79 Å, 2 In at 3.45 Å, 10 Tb at 3.58–3.69 Å
Tb ×24 at 0.7500 0.0602 0.7500; neighbours 2 In at 3.24 Å, 10 Tb at 3.44–3.65 Å, 2 Ir at 3.44 Å
In ×16 at 0.0821 0.0821 0.0821; neighbours 3 In at 3.16 Å, 9 Tb at 3.24–3.45 Å
Ir ×16 at 0.6408 0.1408 0.1408; neighbours 9 Tb at 2.79–3.44 Å
Volume 156.8 Å³ per formula unit, formation energy -0.587 eV/atom

Crystal structures (±1.5 kcal/mol per atom)

### U2Ir2In
Space group P4/mbm (No. 127), 10 atoms in the conventional cell
Cell: a = 7.595 Å, c = 3.565 Å
U ×4 at 0.1686 0.6686 0.5000
In ×2 at 0.0000 0.0000 0.0000
Ir ×4 at 0.6348 0.1348 0.0000
Volume 102.8 Å³ per formula unit, formation energy -66 kcal/mol

---

### Y4IrIn
Space group F-43m (No. 216), 96 atoms in the conventional cell
Cell: a = 13.602 Å
Y ×24 at 0.5584 0.7500 0.7500
Y ×24 at 0.0000 0.1907 0.0000
Y ×16 at 0.0996 0.5996 0.9004
In ×16 at 0.3328 0.6672 0.8328
Ir ×16 at 0.6087 0.3913 0.3913
Volume 157.3 Å³ per formula unit, formation energy -83 kcal/mol

---

### YbIrIn5
Space group P4/mmm (No. 123), 7 atoms in the conventional cell
Cell: a = 4.593 Å, c = 7.354 Å
Yb ×1 at 0.5000 0.5000 0.0000
In ×4 at 0.5000 0.0000 0.7005
In ×1 at 0.0000 0.0000 0.0000
Ir ×1 at 0.5000 0.5000 0.5000
Volume 155.2 Å³ per formula unit, formation energy -69 kcal/mol